## Crystal structures (calculated, machine-learned potential, ±3 kJ/mol per atom)

MnSO4
Space group Cmcm (No. 63), 24 atoms in the conventional cell
Cell: a = 5.245 Å, b = 8.025 Å, c = 6.776 Å
Mn ×4 at 0.0000 0.0000 0.5000; neighbours 6 O at 2.11–2.22 Å
S ×4 at 0.5000 0.8548 0.2500; neighbours 4 O at 1.45–1.49 Å
O ×8 at 0.2692 0.0364 0.7500; neighbours 1 S at 1.49 Å, 2 Mn at 2.22 Å
O ×8 at 0.5000 0.2443 0.9296; neighbours 1 S at 1.45 Å, 1 Mn at 2.11 Å
Volume 71.3 Å³ per formula unit, formation energy -1095 kJ/mol

MnSO3
Space group R-3 (No. 148), 90 atoms in the conventional cell
Cell: a = 12.846 Å, c = 7.961 Å
Mn ×18 at 0.2248 0.9546 0.5886; neighbours 6 O at 2.14–2.23 Å
S ×18 at 0.8301 0.8453 0.1947; neighbours 3 O at 1.53 Å
O ×18 at 0.9661 0.1445 0.3752; neighbours 1 S at 1.54 Å, 2 Mn at 2.14–2.21 Å
O ×18 at 0.5991 0.9458 0.5340; neighbours 1 S at 1.53 Å, 2 Mn at 2.18–2.19 Å
O ×18 at 0.2448 0.8189 0.4459; neighbours 1 S at 1.54 Å, 2 Mn at 2.20–2.23 Å
Volume 63.2 Å³ per formula unit, formation energy -837 kJ/mol
Same arrangement of atoms: CdSO3, FeSO3, MgSO3